# Crystal structures (computed, machine-learned potential, ±0.07 eV/atom)

U2Nb3Si4
Space group P4_12_12 (No. 92), 36 atoms in the conventional cell
Cell: a = 7.014 Å, c = 12.912 Å
U ×8; neighbours 7 Si at 2.82–3.04 Å, 8 Nb at 3.28–3.76 Å, 3 U at 3.40–3.62 Å
Nb ×4; neighbours 6 Si at 2.70–2.79 Å, 4 Nb at 3.03–3.07 Å, 4 U at 3.28–3.33 Å
Nb ×8; neighbours 6 Si at 2.59–2.67 Å, 4 Nb at 3.03–3.58 Å, 6 U at 3.30–3.76 Å
Si ×8; neighbours 1 Si at 2.51 Å, 5 Nb at 2.60–2.76 Å, 3 U at 2.86–2.96 Å
Si ×8; neighbours 1 Si at 2.51 Å, 4 Nb at 2.59–2.79 Å, 4 U at 2.82–3.04 Å
Volume 158.8 Å³ per formula unit, formation energy -0.703 eV/atom

NaCoBO3
Space group C2/c (No. 15), 24 atoms in the conventional cell
Cell: a = 4.968 Å, b = 8.780 Å, c = 5.583 Å, β = 101.25 °
Na ×4; neighbours 8 O at 2.49–2.57 Å
Co ×4; neighbours 6 O at 2.07–2.15 Å
B ×4; neighbours 3 O at 1.37 Å
O ×4; neighbours 1 B at 1.38 Å, 2 Co at 2.07 Å, 2 Na at 2.49 Å
O ×8; neighbours 1 B at 1.37 Å, 2 Co at 2.08–2.15 Å, 3 Na at 2.54–2.57 Å
Volume 59.7 Å³ per formula unit, formation energy -2.073 eV/atom

TlCeF5
Space group P2_1/c (No. 14), 56 atoms in the conventional cell
Cell: a = 8.113 Å, b = 13.607 Å, c = 8.216 Å, β = 103.22 °
Ce ×4; neighbours 9 F at 2.12–2.65 Å
Ce ×4; neighbours 9 F at 2.13–2.87 Å
Tl ×4; neighbours 7 F at 2.75–2.97 Å
Tl ×4; neighbours 7 F at 2.71–2.94 Å
F ×4; neighbours 1 Ce at 2.13 Å, 3 Tl at 2.86–2.94 Å
F ×4; neighbours 2 Ce at 2.31 Å, 1 Tl at 2.89 Å
F ×4; neighbours 1 Ce at 2.15 Å, 3 Tl at 2.75–2.91 Å
F ×4; neighbours 3 Ce at 2.31–2.65 Å, 1 Tl at 2.81 Å
F ×4; neighbours 2 Ce at 2.27 Å
F ×4; neighbours 3 Ce at 2.34–2.87 Å
F ×4; neighbours 1 Ce at 2.12 Å, 2 Tl at 2.89–2.97 Å
F ×4; neighbours 1 Ce at 2.13 Å, 2 Tl at 2.71–2.93 Å
F ×4; neighbours 2 Ce at 2.24–2.26 Å, 1 Tl at 2.84 Å
F ×4; neighbours 2 Ce at 2.27–2.29 Å, 1 Tl at 2.89 Å
Volume 110.4 Å³ per formula unit, formation energy -3.369 eV/atom

Tm3Pt
Space group Pnma (No. 62), 16 atoms in the conventional cell
Cell: a = 7.020 Å, b = 9.223 Å, c = 6.324 Å
Tm ×8; neighbours 3 Pt at 2.83–3.21 Å, 11 Tm at 3.43–4.08 Å
Tm ×4; neighbours 3 Pt at 2.77–3.78 Å, 12 Tm at 3.43–4.08 Å
Pt ×4; neighbours 9 Tm at 2.77–3.78 Å
Volume 102.4 Å³ per formula unit, formation energy -0.709 eV/atom

NaH2N
Space group Fddd (No. 70), 64 atoms in the conventional cell
Cell: a = 7.891 Å, b = 8.889 Å, c = 10.375 Å
Na ×16; neighbours 4 N at 2.41–2.48 Å
H ×32; neighbours 1 N at 1.02 Å
N ×16; neighbours 2 H at 1.02 Å, 4 Na at 2.41–2.48 Å
Volume 45.5 Å³ per formula unit, formation energy -0.384 eV/atom

EuGaSnNbO6
Space group F-43m (No. 216), 40 atoms in the conventional cell
Cell: a = 7.855 Å
Eu ×4; neighbours 12 O at 2.78 Å
Nb ×4; neighbours 6 O at 1.97 Å
Ga ×4; neighbours 6 O at 1.96 Å
Sn ×4; neighbours 12 O at 2.78 Å
O ×24; neighbours 1 Ga at 1.96 Å, 1 Nb at 1.97 Å, 2 Eu at 2.78 Å, 2 Sn at 2.78 Å
Volume 121.2 Å³ per formula unit, formation energy -2.500 eV/atom

# Crystal structures (±5 kJ/mol per atom)

KZnH5P2O9
Space group P-1 (No. 2), 36 atoms in the conventional cell
Cell: a = 7.552 Å, b = 7.759 Å, c = 7.929 Å, α = 64.63 °, β = 84.59 °, γ = 72.64 °
K ×2 at 0.1341 0.7801 0.2212
Zn ×2 at 0.2609 0.2313 0.0318
P ×2 at 0.6225 0.9516 0.2532
P ×2 at 0.9189 0.3220 0.2613
H ×2 at 0.4633 0.5129 0.7333
H ×2 at 0.5586 0.6637 0.7253
H ×2 at 0.1392 0.2939 0.4306
H ×2 at 0.7969 0.0811 0.4320
H ×2 at 0.5290 0.7020 0.4524
O ×2 at 0.7401 0.9127 0.4170
O ×2 at 0.5177 0.7861 0.3151
O ×2 at 0.2581 0.0637 0.9094
O ×2 at 0.2351 0.5043 0.8605
O ×2 at 0.1631 0.8099 0.5586
O ×2 at 0.4762 0.1542 0.1873
O ×2 at 0.0327 0.1969 0.1645
O ×2 at 0.9561 0.5938 0.6644
O ×2 at 0.4314 0.4373 0.3207
Volume 200.2 Å³ per formula unit, formation energy -3338 kJ/mol

CaZrH4Si3O11
Space group Pnna (No. 52), 80 atoms in the conventional cell
Cell: a = 12.599 Å, b = 10.109 Å, c = 7.392 Å
Ca ×4 at 0.0000 0.0000 0.0000
Zr ×4 at 0.2500 0.0000 0.7590
Si ×8 at 0.1571 0.7486 0.0469
Si ×4 at 0.9492 0.7500 0.2500
H ×8 at 0.9577 0.8737 0.6312
H ×8 at 0.8484 0.8834 0.7246
O ×8 at 0.2031 0.6301 0.9317
O ×8 at 0.1672 0.8932 0.9596
O ×8 at 0.8864 0.8832 0.2070
O ×8 at 0.0278 0.7289 0.0747
O ×8 at 0.9216 0.9111 0.7349
O ×4 at 0.2110 0.7500 0.2500
Volume 235.4 Å³ per formula unit, formation energy -5231 kJ/mol

LiMn
Space group P-6m2 (No. 187), 2 atoms in the conventional cell
Cell: a = 2.798 Å, c = 4.809 Å
Li ×1 at 0.0000 0.0000 0.5000
Mn ×1 at 0.6667 0.3333 0.0000
Volume 32.6 Å³ per formula unit, formation energy 43 kJ/mol
Same arrangement of atoms: KSm, MgTi, UTl, SmPu